## Relaxed crystal structures (computed, from a machine-learned potential, ±3 kJ/mol per atom)

LiMnPO4
Space group Pc (No. 7), 28 atoms in the conventional cell
Cell: a = 4.780 Å, b = 7.637 Å, c = 9.258 Å, β = 118.65 °
Li ×2 at 0.9534 0.8977 0.9714
Li ×2 at 0.5143 0.3937 0.5457
Mn ×2 at 0.1743 0.2589 0.1724
Mn ×2 at 0.3013 0.7326 0.2835
P ×2 at 0.5654 0.0144 0.1238
P ×2 at 0.8401 0.4796 0.3811
O ×2 at 0.4257 0.8279 0.0996
O ×2 at 0.8791 0.3469 0.5132
O ×2 at 0.3225 0.8720 0.4813
O ×2 at 0.8054 0.3383 0.9431
O ×2 at 0.9000 0.0164 0.1403
O ×2 at 0.1285 0.4729 0.3478
O ×2 at 0.5736 0.0868 0.2800
O ×2 at 0.5323 0.4553 0.2168
Volume 74.1 Å³ per formula unit, formation energy -1708 kJ/mol

LiMnPO4
Space group Pna2_1 (No. 33), 28 atoms in the conventional cell
Cell: a = 8.051 Å, b = 8.972 Å, c = 5.017 Å
Li ×4 at 0.0550 0.6060 0.9192
Mn ×4 at 0.3335 0.5241 0.5142
P ×4 at 0.2328 0.8609 0.5647
O ×4 at 0.0721 0.9432 0.6503
O ×4 at 0.1283 0.4535 0.1989
O ×4 at 0.2547 0.8585 0.2636
O ×4 at 0.2222 0.7032 0.6810
Volume 90.6 Å³ per formula unit, formation energy -1685 kJ/mol